# Crystal structures (calculated, from a machine-learned potential, ±1.2 kcal/mol per atom)

### HfPt
Space group Pm-3m (No. 221), 2 atoms in the conventional cell
Cell: a = 3.295 Å
Hf ×1 at 0.0000 0.0000 0.0000; neighbours 8 Pt at 2.85 Å, 6 Hf at 3.29 Å
Pt ×1 at 0.5000 0.5000 0.5000; neighbours 8 Hf at 2.85 Å, 6 Pt at 3.29 Å
Volume 35.8 Å³ per formula unit, formation energy -44 kcal/mol

### SmPtGe
Space group C2/m (No. 12), 12 atoms in the conventional cell
Cell: a = 10.406 Å, b = 4.324 Å, c = 7.112 Å, β = 132.19 °
Sm ×4 at 0.5514 0.0000 0.3144; neighbours 6 Pt at 3.00–3.29 Å, 6 Ge at 3.05–3.30 Å, 6 Sm at 3.45–4.32 Å
Ge ×4 at 0.8396 0.0000 0.9087; neighbours 3 Pt at 2.50–2.74 Å, 1 Ge at 2.65 Å, 6 Sm at 3.05–3.30 Å
Pt ×4 at 0.6776 0.5000 0.7228; neighbours 3 Ge at 2.50–2.74 Å, 1 Pt at 2.82 Å, 6 Sm at 3.00–3.29 Å
Volume 59.3 Å³ per formula unit, formation energy -76 kcal/mol

### CuN6I2
Space group P1 (No. 1), 9 atoms in the conventional cell
Cell: a = 5.671 Å, b = 5.796 Å, c = 5.940 Å, α = 116.08 °, β = 114.37 °, γ = 90.14 °
Cu ×1 at 0.9194 0.9703 0.0783; neighbours 4 N at 1.93–1.99 Å
I ×1 at 0.1016 0.6412 0.3949; neighbours 3 N at 1.84–2.10 Å, 1 I at 3.31 Å
I ×1 at 0.6301 0.9968 0.4994; neighbours 3 N at 1.89–2.00 Å, 1 I at 3.31 Å
N ×1 at 0.7776 0.7956 0.2344; neighbours 1 Cu at 1.99 Å, 2 I at 2.00–2.10 Å
N ×1 at 0.2969 0.3522 0.8016; neighbours 1 N at 1.10 Å
N ×1 at 0.2389 0.8593 0.2588; neighbours 1 Cu at 1.96 Å, 2 I at 1.99–2.07 Å
N ×1 at 0.9922 0.3057 0.0938; neighbours 1 I at 1.84 Å, 1 Cu at 1.94 Å
N ×1 at 0.3937 0.2771 0.9502; neighbours 1 N at 1.10 Å
N ×1 at 0.6495 0.8017 0.6885; neighbours 1 I at 1.89 Å, 1 Cu at 1.93 Å
Volume 155.6 Å³ per formula unit, formation energy 317 kcal/mol

### NbI5
Space group P2_1/c (No. 14), 24 atoms in the conventional cell
Cell: a = 10.490 Å, b = 6.338 Å, c = 13.847 Å, β = 109.39 °
Nb ×4 at 0.2810 0.5039 0.1957; neighbours 6 I at 2.65–2.95 Å
I ×4 at 0.4995 0.2512 0.1641; neighbours 2 Nb at 2.93–2.95 Å
I ×4 at 0.3074 0.2626 0.3607; neighbours 1 Nb at 2.69 Å
I ×4 at 0.1048 0.2469 0.0677; neighbours 1 Nb at 2.65 Å
I ×4 at 0.8944 0.2626 0.2655; neighbours 1 Nb at 2.65 Å
I ×4 at 0.6919 0.2407 0.4573; neighbours 1 Nb at 2.69 Å
Volume 217.1 Å³ per formula unit, formation energy -64 kcal/mol

### BeSiAs2
Space group I-42d (No. 122), 16 atoms in the conventional cell
Cell: a = 5.304 Å, c = 10.582 Å
Be ×4 at 0.0000 0.0000 0.0000; neighbours 4 As at 2.24 Å
Si ×4 at 0.0000 0.0000 0.5000; neighbours 4 As at 2.35 Å
As ×8 at 0.2500 0.7317 0.3750; neighbours 2 Be at 2.24 Å, 2 Si at 2.35 Å
Volume 74.4 Å³ per formula unit, formation energy -30 kcal/mol

### ZnN2Cl4
Space group Pm (No. 6), 28 atoms in the conventional cell
Cell: a = 7.615 Å, b = 6.792 Å, c = 12.625 Å, β = 90.03 °
Zn ×1 at 0.4699 0.0000 0.0177; neighbours 1 N at 2.20 Å, 4 Cl at 2.36 Å
Zn ×1 at 0.9701 0.0000 0.4830; neighbours 1 N at 2.20 Å, 4 Cl at 2.36 Å
Zn ×1 at 0.5298 0.5000 0.9829; neighbours 1 N at 2.20 Å, 4 Cl at 2.36 Å
Zn ×1 at 0.0303 0.5000 0.5176; neighbours 1 N at 2.20 Å, 4 Cl at 2.36 Å
N ×1 at 0.0643 0.5000 0.1330; neighbours 1 Cl at 1.61 Å
N ×1 at 0.5641 0.5000 0.3669; neighbours 1 Cl at 1.61 Å
N ×1 at 0.9359 0.0000 0.8646; neighbours 1 Cl at 1.61 Å
N ×1 at 0.4357 0.0000 0.6308; neighbours 1 Cl at 1.61 Å
N ×1 at 0.7451 0.5000 0.8667; neighbours 1 Cl at 1.57 Å, 1 Zn at 2.20 Å
N ×1 at 0.2460 0.5000 0.6339; neighbours 1 Cl at 1.57 Å, 1 Zn at 2.20 Å
N ×1 at 0.2542 0.0000 0.1337; neighbours 1 Cl at 1.57 Å, 1 Zn at 2.20 Å
N ×1 at 0.7548 0.0000 0.3666; neighbours 1 Cl at 1.57 Å, 1 Zn at 2.20 Å
Cl ×1 at 0.0477 0.0000 0.1341; neighbours 1 N at 1.57 Å
Cl ×1 at 0.5483 0.0000 0.3653; neighbours 1 N at 1.57 Å
Cl ×1 at 0.9516 0.5000 0.8658; neighbours 1 N at 1.57 Å
Cl ×1 at 0.4525 0.5000 0.6345; neighbours 1 N at 1.57 Å
Cl ×1 at 0.7368 0.0000 0.8221; neighbours 1 N at 1.61 Å
Cl ×1 at 0.2394 0.0000 0.6779; neighbours 1 N at 1.61 Å
Cl ×1 at 0.2618 0.5000 0.1782; neighbours 1 N at 1.61 Å
Cl ×1 at 0.7620 0.5000 0.3225; neighbours 1 N at 1.61 Å
Cl ×2 at 0.6520 0.7528 0.0896; neighbours 2 Zn at 2.36 Å
Cl ×2 at 0.1518 0.2474 0.4107; neighbours 2 Zn at 2.36 Å
Cl ×2 at 0.3475 0.2529 0.9111; neighbours 2 Zn at 2.36 Å
Cl ×2 at 0.8479 0.7469 0.5894; neighbours 2 Zn at 2.36 Å
Volume 163.3 Å³ per formula unit, formation energy 55 kcal/mol

### LiMn2B2O6
Space group P-1 (No. 2), 44 atoms in the conventional cell
Cell: a = 5.668 Å, b = 9.008 Å, c = 9.650 Å, α = 79.61 °, β = 80.56 °, γ = 75.60 °
Li ×2 at 0.2752 0.8170 0.8860; neighbours 4 O at 1.84–2.09 Å
Li ×2 at 0.4303 0.6779 0.3654; neighbours 4 O at 1.87–2.08 Å
Mn ×2 at 0.8813 0.4194 0.8553; neighbours 5 O at 1.91–2.05 Å
Mn ×2 at 0.8837 0.0872 0.3737; neighbours 5 O at 1.87–2.03 Å
Mn ×2 at 0.3331 0.1423 0.8998; neighbours 5 O at 2.04–2.17 Å
Mn ×2 at 0.3786 0.3414 0.3836; neighbours 5 O at 1.99–2.23 Å
B ×2 at 0.8751 0.0695 0.8663; neighbours 3 O at 1.36–1.40 Å
B ×2 at 0.8455 0.4301 0.3929; neighbours 3 O at 1.34–1.40 Å
B ×2 at 0.3533 0.4846 0.8849; neighbours 3 O at 1.35–1.40 Å
B ×2 at 0.4134 0.0112 0.3481; neighbours 3 O at 1.32–1.42 Å
O ×2 at 0.9807 0.1928 0.8220; neighbours 1 B at 1.36 Å, 2 Mn at 2.05–2.16 Å
O ×2 at 0.7940 0.6211 0.0900; neighbours 1 B at 1.38 Å, 2 Mn at 1.93–2.09 Å
O ×2 at 0.0292 0.0703 0.1870; neighbours 1 B at 1.40 Å, 1 Mn at 1.87 Å, 1 Li at 1.94 Å
O ×2 at 0.7353 0.5656 0.4381; neighbours 1 B at 1.34 Å, 1 Li at 1.94 Å, 1 Mn at 1.99 Å
O ×2 at 0.0523 0.4167 0.2907; neighbours 1 B at 1.40 Å, 2 Mn at 1.91–2.09 Å
O ×2 at 0.8051 0.9495 0.5582; neighbours 1 B at 1.42 Å, 2 Mn at 1.91–2.03 Å
O ×2 at 0.2911 0.6109 0.9521; neighbours 1 B at 1.35 Å, 1 Li at 1.84 Å, 1 Mn at 1.96 Å
O ×2 at 0.5646 0.4613 0.7856; neighbours 1 B at 1.40 Å, 2 Mn at 1.95–2.23 Å, 1 Li at 2.08 Å
O ×2 at 0.3111 0.9289 0.0222; neighbours 1 B at 1.38 Å, 1 Li at 1.86 Å, 2 Mn at 2.09–2.17 Å
O ×2 at 0.5563 0.1231 0.3184; neighbours 1 B at 1.41 Å, 2 Mn at 1.95–2.13 Å, 1 Li at 2.09 Å
O ×2 at 0.2470 0.7017 0.5612; neighbours 1 B at 1.39 Å, 1 Li at 2.02 Å, 2 Mn at 2.03–2.20 Å
O ×2 at 0.5237 0.1217 0.7025; neighbours 1 B at 1.32 Å, 1 Li at 1.87 Å, 1 Mn at 2.04 Å
Volume 116.4 Å³ per formula unit, formation energy -604 kcal/mol

### CoH16C6N6O8
Space group P2_1/c (No. 14), 148 atoms in the conventional cell
Cell: a = 8.708 Å, b = 11.628 Å, c = 12.457 Å, β = 108.51 °
Co ×2 at 0.5000 0.5000 0.0000; neighbours 4 O at 2.06–2.09 Å, 2 N at 2.30 Å
Co ×2 at 0.0000 0.5000 0.5000; neighbours 4 O at 2.03–2.12 Å, 2 N at 2.29 Å
H ×4 at 0.6114 0.7134 0.0710; neighbours 1 O at 0.98 Å
H ×4 at 0.4889 0.6782 0.1370; neighbours 1 O at 0.99 Å
H ×4 at 0.0234 0.6737 0.3594; neighbours 1 O at 0.99 Å
H ×4 at 0.8906 0.7076 0.4147; neighbours 1 O at 0.97 Å
H ×4 at 0.8251 0.5246 0.2203; neighbours 1 C at 1.08 Å
H ×4 at 0.6701 0.5219 0.2848; neighbours 1 C at 1.09 Å
H ×4 at 0.4704 0.2694 0.1340; neighbours 1 C at 1.09 Å
H ×4 at 0.4668 0.3766 0.2349; neighbours 1 C at 1.09 Å
H ×4 at 0.6698 0.3715 0.4197; neighbours 1 C at 1.09 Å
H ×4 at 0.8234 0.2638 0.4482; neighbours 1 C at 1.09 Å
H ×4 at 0.8325 0.3771 0.0852; neighbours 1 C at 1.09 Å
H ×4 at 0.6780 0.2693 0.0510; neighbours 1 C at 1.09 Å
H ×4 at 0.0289 0.2687 0.3662; neighbours 1 C at 1.09 Å
H ×4 at 0.0297 0.3777 0.2649; neighbours 1 C at 1.09 Å
H ×4 at 0.8226 0.1221 0.3173; neighbours 1 C at 1.09 Å
H ×4 at 0.6757 0.1228 0.1806; neighbours 1 C at 1.09 Å
C ×4 at 0.7488 0.4694 0.2520; neighbours 2 H at 1.08 Å, 2 N at 1.48 Å
C ×4 at 0.5444 0.3231 0.2025; neighbours 2 H at 1.09 Å, 2 N at 1.47–1.48 Å
C ×4 at 0.7455 0.3198 0.3841; neighbours 2 H at 1.09 Å, 2 N at 1.46–1.48 Å
C ×4 at 0.7547 0.3234 0.1176; neighbours 2 H at 1.09 Å, 2 N at 1.46–1.48 Å
C ×4 at 0.9543 0.3230 0.2987; neighbours 2 H at 1.09 Å, 2 N at 1.47–1.48 Å
C ×4 at 0.7487 0.1766 0.2495; neighbours 2 H at 1.09 Å, 2 N at 1.47 Å
N ×4 at 0.6471 0.3985 0.1575; neighbours 3 C at 1.48 Å, 1 Co at 2.30 Å
N ×4 at 0.8519 0.3970 0.3451; neighbours 3 C at 1.48 Å, 1 Co at 2.29 Å
N ×4 at 0.6429 0.2483 0.2931; neighbours 3 C at 1.46 Å
N ×4 at 0.8553 0.2494 0.2072; neighbours 3 C at 1.46 Å
N ×4 at 0.1884 0.4252 0.0405; neighbours 3 O at 1.23–1.28 Å
N ×4 at 0.3028 0.4138 0.4441; neighbours 3 O at 1.23–1.27 Å
O ×4 at 0.5583 0.6483 0.0939; neighbours 2 H at 0.98 Å, 1 Co at 2.06 Å
O ×4 at 0.3126 0.4913 0.0712; neighbours 1 N at 1.28 Å, 1 Co at 2.09 Å
O ×4 at 0.1524 0.3713 0.1151; neighbours 1 N at 1.24 Å
O ×4 at 0.1079 0.4177 0.9395; neighbours 1 N at 1.23 Å
O ×4 at 0.9538 0.6433 0.4025; neighbours 2 H at 0.97–0.99 Å, 1 Co at 2.03 Å
O ×4 at 0.2046 0.4949 0.4423; neighbours 1 N at 1.27 Å, 1 Co at 2.12 Å
O ×4 at 0.2889 0.3202 0.4903; neighbours 1 N at 1.26 Å
O ×4 at 0.4089 0.4278 0.3998; neighbours 1 N at 1.23 Å
Volume 299.1 Å³ per formula unit, formation energy -296 kcal/mol